Relaxed crystal structures (calculated, ±0.03 eV per atom)

### Ba2YI7
Space group Pnma (No. 62), 40 atoms in the conventional cell
Cell: a = 14.702 Å, b = 8.225 Å, c = 16.810 Å
Ba ×4; neighbours 7 I at 3.32–3.49 Å
Ba ×4; neighbours 7 I at 3.32–3.53 Å
Y ×4; neighbours 6 I at 3.03–3.05 Å
I ×4; neighbours 2 Ba at 3.32 Å
I ×8; neighbours 1 Y at 3.05 Å, 2 Ba at 3.49–3.53 Å
I ×8; neighbours 1 Y at 3.03 Å, 2 Ba at 3.45–3.52 Å
I ×8; neighbours 1 Y at 3.04 Å, 2 Ba at 3.49 Å
Volume 508.2 Å³ per formula unit, formation energy -17.88 eV per formula unit

### TeS7Cl2
Space group Pnma (No. 62), 40 atoms in the conventional cell
Cell: a = 8.904 Å, b = 8.755 Å, c = 13.186 Å
Te ×4; neighbours 2 Cl at 2.41–2.54 Å, 2 S at 2.45 Å
S ×8; neighbours 2 S at 2.06 Å
S ×8; neighbours 1 S at 2.02 Å, 1 Te at 2.45 Å
S ×4; neighbours 2 S at 2.06 Å
S ×8; neighbours 2 S at 2.02–2.07 Å
Cl ×4; neighbours 1 Te at 2.54 Å
Cl ×4; neighbours 1 Te at 2.41 Å
Volume 257.0 Å³ per formula unit, formation energy -1.76 eV per formula unit

---

Relaxed crystal structures (±0.05 eV per atom)

Cu2Cr3TaS8
Space group P2_1 (No. 4), 56 atoms in the conventional cell
Cell: a = 7.005 Å, b = 11.846 Å, c = 11.538 Å, β = 96.63 °
Ta ×2; neighbours 6 S at 2.28–2.69 Å, 1 Cu at 2.81 Å
Ta ×2; neighbours 6 S at 2.39–2.54 Å, 1 Cu at 2.81 Å
Cr ×2; neighbours 6 S at 2.37–2.52 Å
Cr ×2; neighbours 5 S at 2.27–2.37 Å
Cr ×2; neighbours 6 S at 2.39–2.53 Å
Cr ×2; neighbours 6 S at 2.37–2.44 Å
Cr ×2; neighbours 6 S at 2.34–2.46 Å
Cr ×2; neighbours 6 S at 2.35–2.49 Å
Cu ×2; neighbours 4 S at 2.27–2.36 Å
Cu ×2; neighbours 4 S at 2.24–2.49 Å, 1 Ta at 2.81 Å
Cu ×2; neighbours 4 S at 2.26–2.39 Å
Cu ×2; neighbours 4 S at 2.25–2.35 Å, 1 Ta at 2.81 Å
S ×2; neighbours 3 Cr at 2.34–2.53 Å, 1 Ta at 2.69 Å
S ×2; neighbours 3 Cr at 2.39–2.49 Å, 1 Ta at 2.54 Å
S ×2; neighbours 1 Cu at 2.27 Å, 2 Cr at 2.37–2.40 Å, 1 Ta at 2.44 Å
S ×2; neighbours 1 Cu at 2.24 Å, 2 Cr at 2.37–2.39 Å, 1 Ta at 2.50 Å
S ×2; neighbours 1 Cu at 2.26 Å, 2 Cr at 2.43 Å, 1 Ta at 2.62 Å
S ×2; neighbours 1 Cu at 2.29 Å, 1 Ta at 2.39 Å, 2 Cr at 2.39–2.43 Å
S ×2; neighbours 1 Ta at 2.28 Å, 2 Cu at 2.36–2.39 Å, 1 Cr at 2.46 Å
S ×2; neighbours 2 Cu at 2.24–2.26 Å, 2 Cr at 2.41–2.44 Å
S ×2; neighbours 1 Cu at 2.35 Å, 2 Cr at 2.37 Å, 1 Ta at 2.41 Å
S ×2; neighbours 3 Cr at 2.35–2.52 Å
S ×2; neighbours 1 Cu at 2.29 Å, 3 Cr at 2.35–2.44 Å
S ×2; neighbours 2 Cr at 2.38 Å, 1 Ta at 2.41 Å
S ×2; neighbours 1 Cu at 2.33 Å, 1 Cr at 2.34 Å, 2 Ta at 2.45–2.56 Å
S ×2; neighbours 1 Cu at 2.32 Å, 3 Cr at 2.33–2.52 Å
S ×2; neighbours 2 Cu at 2.25–2.31 Å, 1 Ta at 2.39 Å, 1 Cr at 2.40 Å
S ×2; neighbours 3 Cr at 2.27–2.38 Å, 2 Cu at 2.32–2.49 Å
Volume 237.8 Å³ per formula unit, formation energy -9.84 eV per formula unit

CdTcO3
Space group Pnma (No. 62), 20 atoms in the conventional cell
Cell: a = 5.460 Å, b = 7.695 Å, c = 5.368 Å
Cd ×4; neighbours 6 O at 2.22–2.58 Å
Tc ×4; neighbours 6 O at 2.00–2.02 Å
O ×8; neighbours 2 Tc at 2.00 Å, 2 Cd at 2.24–2.58 Å
O ×4; neighbours 2 Tc at 2.02 Å, 2 Cd at 2.22–2.34 Å
Volume 56.4 Å³ per formula unit, formation energy -7.17 eV per formula unit

KCr2FeH2O8
Space group P1 (No. 1), 14 atoms in the conventional cell
Cell: a = 5.450 Å, b = 5.542 Å, c = 7.697 Å, α = 70.84 °, β = 70.74 °, γ = 67.57 °
K ×1; neighbours 10 O at 2.69–3.13 Å
Cr ×1; neighbours 4 O at 1.59–1.85 Å
Cr ×1; neighbours 4 O at 1.60–1.72 Å
Fe ×1; neighbours 1 H at 1.66 Å, 4 O at 1.89–2.08 Å
H ×1; neighbours 1 Fe at 1.66 Å
H ×1; neighbours 1 O at 0.99 Å
O ×1; neighbours 1 Cr at 1.65 Å, 1 Fe at 2.05 Å, 1 K at 3.00 Å
O ×1; neighbours 1 Cr at 1.69 Å, 1 Fe at 1.93 Å, 1 K at 2.82 Å
O ×1; neighbours 1 Cr at 1.72 Å, 1 Fe at 1.89 Å, 1 K at 2.77 Å
O ×1; neighbours 1 H at 0.99 Å, 1 Cr at 1.85 Å, 1 Fe at 2.08 Å, 1 K at 2.96 Å
O ×1; neighbours 1 Cr at 1.61 Å, 2 K at 2.96–3.13 Å
O ×1; neighbours 1 Cr at 1.60 Å, 2 K at 2.84–3.09 Å
O ×1; neighbours 1 Cr at 1.59 Å, 1 K at 2.70 Å
O ×1; neighbours 1 Cr at 1.60 Å, 1 K at 2.69 Å
Volume 197.3 Å³ per formula unit, formation energy -19.79 eV per formula unit

C3H9BO3
Space group P1 (No. 1), 32 atoms in the conventional cell
Cell: a = 5.024 Å, b = 6.424 Å, c = 8.643 Å, α = 105.41 °, β = 90.49 °, γ = 90.03 °
B ×1; neighbours 3 O at 1.36 Å
B ×1; neighbours 3 O at 1.36 Å
H ×1; neighbours 1 C at 1.09 Å
H ×1; neighbours 1 C at 1.09 Å
H ×1; neighbours 1 C at 1.09 Å
H ×1; neighbours 1 C at 1.09 Å
H ×1; neighbours 1 C at 1.09 Å
H ×1; neighbours 1 C at 1.09 Å
H ×1; neighbours 1 C at 1.09 Å
H ×1; neighbours 1 C at 1.09 Å
H ×1; neighbours 1 C at 1.09 Å
H ×1; neighbours 1 C at 1.09 Å
H ×1; neighbours 1 C at 1.09 Å
H ×1; neighbours 1 C at 1.09 Å
H ×1; neighbours 1 C at 1.09 Å
H ×1; neighbours 1 C at 1.09 Å
H ×1; neighbours 1 C at 1.09 Å
H ×1; neighbours 1 C at 1.09 Å
H ×1; neighbours 1 C at 1.09 Å
H ×1; neighbours 1 C at 1.09 Å
C ×1; neighbours 3 H at 1.09 Å, 1 O at 1.42 Å
C ×1; neighbours 3 H at 1.09 Å, 1 O at 1.42 Å
C ×1; neighbours 3 H at 1.09 Å, 1 O at 1.42 Å
C ×1; neighbours 3 H at 1.09 Å, 1 O at 1.42 Å
C ×1; neighbours 3 H at 1.09 Å, 1 O at 1.42 Å
C ×1; neighbours 3 H at 1.09 Å, 1 O at 1.42 Å
O ×1; neighbours 1 B at 1.36 Å, 1 C at 1.42 Å
O ×1; neighbours 1 B at 1.37 Å, 1 C at 1.42 Å
O ×1; neighbours 1 B at 1.37 Å, 1 C at 1.42 Å
O ×1; neighbours 1 B at 1.36 Å, 1 C at 1.42 Å
O ×1; neighbours 1 B at 1.37 Å, 1 C at 1.42 Å
O ×1; neighbours 1 B at 1.37 Å, 1 C at 1.42 Å
Volume 134.4 Å³ per formula unit, formation energy -10.93 eV per formula unit

ZnTi2O4
Space group P1 (No. 1), 28 atoms in the conventional cell
Cell: a = 4.995 Å, b = 5.951 Å, c = 10.583 Å, α = 76.06 °, β = 87.67 °, γ = 89.71 °
Ti ×1; neighbours 6 O at 1.94–2.15 Å, 1 Ti at 2.61 Å
Ti ×1; neighbours 6 O at 1.97–2.17 Å, 2 Ti at 2.60–2.85 Å
Ti ×1; neighbours 6 O at 1.95–2.17 Å, 1 Ti at 2.59 Å
Ti ×1; neighbours 6 O at 2.00–2.14 Å, 2 Ti at 2.60–2.87 Å
Ti ×1; neighbours 6 O at 1.95–2.18 Å, 1 Ti at 2.61 Å
Ti ×1; neighbours 6 O at 1.96–2.19 Å, 2 Ti at 2.60–2.85 Å
Ti ×1; neighbours 6 O at 1.96–2.10 Å, 1 Ti at 2.59 Å
Ti ×1; neighbours 6 O at 1.97–2.09 Å, 2 Ti at 2.60–2.87 Å
Zn ×1; neighbours 4 O at 1.96–2.01 Å
Zn ×1; neighbours 5 O at 1.98–2.24 Å
Zn ×1; neighbours 5 O at 2.03–2.23 Å
Zn ×1; neighbours 4 O at 2.00–2.11 Å
O ×1; neighbours 1 Zn at 1.98 Å, 3 Ti at 1.99–2.07 Å
O ×1; neighbours 3 Ti at 2.00–2.09 Å, 1 Zn at 2.05 Å
O ×1; neighbours 1 Zn at 2.00 Å, 3 Ti at 2.01–2.10 Å
O ×1; neighbours 1 Zn at 1.98 Å, 3 Ti at 1.99–2.09 Å
O ×1; neighbours 3 Ti at 1.96–2.15 Å, 1 Zn at 2.01 Å
O ×1; neighbours 3 Ti at 1.96–2.17 Å, 1 Zn at 2.02 Å
O ×1; neighbours 3 Ti at 1.95–2.17 Å, 1 Zn at 2.09 Å
O ×1; neighbours 3 Ti at 1.97–2.14 Å, 1 Zn at 2.03 Å
O ×1; neighbours 1 Zn at 2.00 Å, 3 Ti at 2.05–2.07 Å
O ×1; neighbours 3 Ti at 1.97–2.19 Å, 1 Zn at 2.11 Å
O ×1; neighbours 3 Ti at 2.05–2.14 Å, 2 Zn at 2.05–2.23 Å
O ×1; neighbours 3 Ti at 1.99–2.08 Å, 1 Zn at 2.01 Å
O ×1; neighbours 3 Ti at 1.94–2.18 Å, 1 Zn at 2.17 Å
O ×1; neighbours 3 Ti at 2.05–2.10 Å, 2 Zn at 2.09–2.24 Å
O ×1; neighbours 3 Ti at 1.95–2.10 Å, 1 Zn at 2.01 Å
O ×1; neighbours 1 Zn at 1.96 Å, 3 Ti at 2.00–2.11 Å
Volume 76.3 Å³ per formula unit, formation energy -18.46 eV per formula unit

TbTiClO3
Space group C2/m (No. 12), 24 atoms in the conventional cell
Cell: a = 9.693 Å, b = 3.892 Å, c = 9.855 Å, β = 106.77 °
Tb ×4; neighbours 4 O at 2.17–2.50 Å, 4 Cl at 2.84–3.08 Å
Ti ×4; neighbours 6 O at 1.84–2.09 Å
Cl ×4; neighbours 4 Tb at 2.84–3.08 Å
O ×4; neighbours 1 Ti at 1.87 Å, 2 Tb at 2.17 Å
O ×4; neighbours 3 Ti at 2.00–2.09 Å, 1 Tb at 2.50 Å
O ×4; neighbours 2 Ti at 1.84–2.04 Å, 1 Tb at 2.20 Å
Volume 89.0 Å³ per formula unit, formation energy -20.31 eV per formula unit